# Crystal structures (calculated, ±5 kJ/mol per atom)

PrOs4Sb12
Space group Im-3 (No. 204), 34 atoms in the conventional cell
Cell: a = 9.276 Å
Pr ×2 at 0.5000 0.5000 0.5000; neighbours 12 Sb at 3.47 Å, 8 Os at 4.02 Å
Sb ×24 at 0.6596 0.0000 0.1557; neighbours 2 Os at 2.62 Å, 2 Sb at 2.89–2.96 Å, 1 Pr at 3.47 Å
Os ×8 at 0.7500 0.7500 0.7500; neighbours 6 Sb at 2.62 Å, 2 Pr at 4.02 Å
Volume 399.0 Å³ per formula unit, formation energy −419 kJ/mol
Same arrangement of atoms: CaFe4Sb12, SmFe4P12, YbFe4P12, LaOs4As12

---

SrCaSiO4
Space group Pna2_1 (No. 33), 84 atoms in the conventional cell
Cell: a = 20.762 Å, b = 9.335 Å, c = 5.554 Å
Sr ×4 at 0.1104 0.4214 0.7357; neighbours 10 O at 2.37–3.30 Å
Sr ×4 at 0.5555 0.5765 0.2106; neighbours 10 O at 2.37–3.23 Å
Sr ×4 at 0.7216 0.9243 0.2585; neighbours 10 O at 2.37–3.37 Å
Ca ×4 at 0.1653 0.7964 0.7591; neighbours 8 O at 2.34–2.75 Å
Ca ×4 at 0.3320 0.7003 0.7495; neighbours 8 O at 2.29–2.72 Å
Ca ×4 at 0.4974 0.7998 0.7073; neighbours 8 O at 2.35–2.65 Å
Si ×4 at 0.9260 0.4147 0.7422; neighbours 4 O at 1.61–1.64 Å
Si ×4 at 0.2421 0.9159 0.2474; neighbours 4 O at 1.61–1.64 Å
Si ×4 at 0.4064 0.5829 0.2108; neighbours 4 O at 1.60–1.64 Å
O ×4 at 0.3925 0.1665 0.9715; neighbours 1 Si at 1.64 Å, 2 Ca at 2.34–2.65 Å, 3 Sr at 2.72–3.00 Å
O ×4 at 0.4482 0.4336 0.2091; neighbours 1 Si at 1.64 Å, 2 Ca at 2.45–2.70 Å, 3 Sr at 2.60–2.79 Å
O ×4 at 0.7211 0.9313 0.7974; neighbours 1 Si at 1.64 Å, 2 Ca at 2.43–2.62 Å, 3 Sr at 2.56–2.99 Å
O ×4 at 0.2467 0.3106 0.9774; neighbours 1 Si at 1.63 Å, 2 Ca at 2.41–2.45 Å, 3 Sr at 2.59–3.30 Å
O ×4 at 0.8314 0.0571 0.6657; neighbours 1 Si at 1.61 Å, 1 Sr at 2.37 Å, 2 Ca at 2.45–2.64 Å
O ×4 at 0.2229 0.3446 0.5128; neighbours 1 Si at 1.63 Å, 2 Ca at 2.29–2.75 Å, 3 Sr at 2.58–3.08 Å
O ×4 at 0.9992 0.4453 0.8235; neighbours 1 Si at 1.61 Å, 1 Sr at 2.37 Å, 2 Ca at 2.47–2.53 Å
O ×4 at 0.4173 0.1837 0.5027; neighbours 1 Si at 1.63 Å, 2 Ca at 2.42 Å, 3 Sr at 2.58–3.37 Å
O ×4 at 0.0684 0.1832 0.4893; neighbours 1 Si at 1.63 Å, 2 Ca at 2.35–2.46 Å, 3 Sr at 2.75–3.02 Å
O ×4 at 0.8882 0.5662 0.7006; neighbours 1 Si at 1.63 Å, 2 Ca at 2.49–2.59 Å, 3 Sr at 2.58–2.97 Å
O ×4 at 0.8320 0.9539 0.1643; neighbours 1 Si at 1.60 Å, 1 Sr at 2.37 Å, 2 Ca at 2.39–2.72 Å
O ×4 at 0.4210 0.6661 0.4625; neighbours 1 Si at 1.63 Å, 2 Ca at 2.43–2.46 Å, 3 Sr at 2.70–3.23 Å
Volume 89.7 Å³ per formula unit, formation energy −2319 kJ/mol